# Crystal structures (computed, ±3 kJ/mol per atom)

KMgMn2Mo2O10
Space group P-1 (No. 2), 16 atoms in the conventional cell
Cell: a = 6.060 Å, b = 6.068 Å, c = 7.893 Å, α = 93.29 °, β = 108.24 °, γ = 119.84 °
K ×1 at 0.5000 0.5000 0.5000; neighbours 8 O at 2.92–3.12 Å
Mg ×1 at 0.0000 0.0000 0.0000; neighbours 6 O at 1.95–2.19 Å
Mn ×1 at 0.0000 0.5000 0.0000; neighbours 6 O at 1.96–2.32 Å
Mn ×1 at 0.5000 0.5000 0.0000; neighbours 6 O at 1.82–2.20 Å
Mo ×2 at 0.6657 0.0928 0.2646; neighbours 4 O at 1.71–1.80 Å
O ×2 at 0.8776 0.6983 0.1053; neighbours 2 Mn at 1.82–1.96 Å, 1 Mg at 1.95 Å
O ×2 at 0.7902 0.1955 0.4995; neighbours 1 Mo at 1.71 Å, 1 K at 3.12 Å
O ×2 at 0.0536 0.7782 0.8091; neighbours 1 Mo at 1.79 Å, 1 Mg at 2.17 Å, 1 Mn at 2.30 Å, 1 K at 2.97 Å
O ×2 at 0.4461 0.2103 0.1640; neighbours 1 Mo at 1.80 Å, 1 Mg at 2.19 Å, 1 Mn at 2.20 Å, 1 K at 2.93 Å
O ×2 at 0.4682 0.7392 0.1902; neighbours 1 Mo at 1.80 Å, 2 Mn at 2.15–2.32 Å, 1 K at 2.92 Å
Volume 231.0 Å³ per formula unit, formation energy -3336 kJ/mol

K8MgMn4O16
Space group P1 (No. 1), 29 atoms in the conventional cell
Cell: a = 5.515 Å, b = 7.755 Å, c = 11.026 Å, α = 89.73 °, β = 87.55 °, γ = 88.44 °
K ×1 at 0.7804 0.7627 0.1329; neighbours 7 O at 2.62–3.00 Å
K ×1 at 0.2640 0.5175 0.3144; neighbours 9 O at 2.65–3.24 Å
K ×1 at 0.2398 0.8538 0.5771; neighbours 9 O at 2.72–3.25 Å
K ×1 at 0.2762 0.0222 0.2129; neighbours 7 O at 2.71–2.99 Å
K ×1 at 0.7212 0.9784 0.7839; neighbours 7 O at 2.64–3.12 Å
K ×1 at 0.7500 0.1567 0.4242; neighbours 9 O at 2.74–3.28 Å
K ×1 at 0.7121 0.4975 0.7074; neighbours 9 O at 2.66–3.32 Å
K ×1 at 0.1821 0.2102 0.8561; neighbours 7 O at 2.57–3.09 Å
Mg ×1 at 0.4137 0.4610 0.0250; neighbours 5 O at 1.99–2.19 Å
Mn ×1 at 0.8206 0.2781 0.0986; neighbours 4 O at 1.67–1.72 Å
Mn ×1 at 0.2339 0.2843 0.5688; neighbours 4 O at 1.63–1.67 Å
Mn ×1 at 0.7544 0.7258 0.4329; neighbours 4 O at 1.63–1.67 Å
Mn ×1 at 0.1787 0.7144 0.9041; neighbours 4 O at 1.66–1.75 Å
O ×1 at 0.7798 0.0985 0.1794; neighbours 1 Mn at 1.67 Å, 4 K at 2.66–2.86 Å
O ×1 at 0.6443 0.4438 0.1601; neighbours 1 Mn at 1.71 Å, 1 Mg at 2.00 Å, 2 K at 2.62–2.69 Å
O ×1 at 0.2486 0.2142 0.4255; neighbours 1 Mn at 1.67 Å, 5 K at 2.65–3.25 Å
O ×1 at 0.5161 0.8054 0.3630; neighbours 1 Mn at 1.65 Å, 5 K at 2.71–3.13 Å
O ×1 at 0.2365 0.4950 0.5686; neighbours 1 Mn at 1.63 Å, 4 K at 2.79–3.21 Å
O ×1 at 0.9874 0.2066 0.6384; neighbours 1 Mn at 1.66 Å, 5 K at 2.67–3.10 Å
O ×1 at 0.1253 0.3199 0.0867; neighbours 1 Mn at 1.72 Å, 1 Mg at 2.05 Å, 3 K at 2.69–3.08 Å
O ×1 at 0.2748 0.7115 0.0533; neighbours 1 Mn at 1.75 Å, 1 Mg at 2.09 Å, 4 K at 2.85–3.24 Å
O ×1 at 0.6838 0.2660 0.9618; neighbours 1 Mn at 1.72 Å, 1 Mg at 2.19 Å, 4 K at 2.96–3.32 Å
O ×1 at 0.8789 0.6985 0.9018; neighbours 1 Mn at 1.66 Å, 3 K at 2.63–2.85 Å
O ×1 at 0.9953 0.8077 0.3620; neighbours 1 Mn at 1.65 Å, 5 K at 2.70–3.06 Å
O ×1 at 0.7604 0.5150 0.4312; neighbours 1 Mn at 1.63 Å, 4 K at 2.78–3.07 Å
O ×1 at 0.4670 0.2011 0.6406; neighbours 1 Mn at 1.65 Å, 5 K at 2.73–3.10 Å
O ×1 at 0.7415 0.7932 0.5767; neighbours 1 Mn at 1.67 Å, 5 K at 2.70–3.28 Å
O ×1 at 0.3226 0.5253 0.8573; neighbours 1 Mn at 1.72 Å, 1 Mg at 1.99 Å, 2 K at 2.58–2.66 Å
O ×1 at 0.2669 0.8857 0.8220; neighbours 1 Mn at 1.68 Å, 4 K at 2.57–3.12 Å
Volume 471.0 Å³ per formula unit, formation energy -5112 kJ/mol

K8MgMn4O16
Space group P1 (No. 1), 29 atoms in the conventional cell
Cell: a = 6.209 Å, b = 7.605 Å, c = 10.201 Å, α = 87.43 °, β = 83.43 °, γ = 88.06 °
K ×1 at 0.7397 0.6781 0.0712; neighbours 9 O at 2.69–3.49 Å
K ×1 at 0.2230 0.4899 0.2961; neighbours 8 O at 2.70–3.00 Å
K ×1 at 0.2180 0.8119 0.5729; neighbours 9 O at 2.65–3.40 Å
K ×1 at 0.3003 0.9944 0.1998; neighbours 8 O at 2.64–3.22 Å
K ×1 at 0.6298 0.9715 0.7711; neighbours 7 O at 2.54–2.95 Å
K ×1 at 0.7584 0.1611 0.4282; neighbours 9 O at 2.63–3.42 Å
K ×1 at 0.7741 0.5004 0.7141; neighbours 8 O at 2.67–3.14 Å
K ×1 at 0.3281 0.3566 0.9522; neighbours 8 O at 2.63–3.55 Å
Mg ×1 at 0.0031 0.0783 0.8750; neighbours 5 O at 1.97–2.11 Å
Mn ×1 at 0.8004 0.2344 0.0889; neighbours 4 O at 1.67–1.74 Å
Mn ×1 at 0.2369 0.2616 0.5964; neighbours 4 O at 1.64–1.71 Å
Mn ×1 at 0.7382 0.7173 0.4126; neighbours 4 O at 1.64–1.66 Å
Mn ×1 at 0.2249 0.7758 0.9204; neighbours 4 O at 1.66–1.74 Å
O ×1 at 0.7695 0.0287 0.0327; neighbours 1 Mn at 1.71 Å, 1 Mg at 2.07 Å, 3 K at 2.69–3.22 Å
O ×1 at 0.5657 0.3285 0.1503; neighbours 1 Mn at 1.67 Å, 5 K at 2.63–3.38 Å
O ×1 at 0.3016 0.1591 0.4575; neighbours 1 Mn at 1.65 Å, 5 K at 2.82–3.42 Å
O ×1 at 0.5311 0.7473 0.3237; neighbours 1 Mn at 1.66 Å, 4 K at 2.68–3.07 Å
O ×1 at 0.1655 0.4679 0.5691; neighbours 1 Mn at 1.64 Å, 3 K at 2.65–2.76 Å
O ×1 at 0.0232 0.1549 0.6818; neighbours 1 Mn at 1.71 Å, 1 Mg at 2.02 Å, 4 K at 2.89–3.22 Å
O ×1 at 0.9924 0.2416 0.1899; neighbours 1 Mn at 1.67 Å, 4 K at 2.64–3.12 Å
O ×1 at 0.1791 0.6750 0.0680; neighbours 1 Mn at 1.66 Å, 5 K at 2.70–3.49 Å
O ×1 at 0.9022 0.3258 0.9353; neighbours 1 Mn at 1.74 Å, 1 Mg at 2.06 Å, 4 K at 2.69–3.55 Å
O ×1 at 0.9994 0.8080 0.8369; neighbours 1 Mn at 1.73 Å, 1 Mg at 2.11 Å, 4 K at 2.71–3.14 Å
O ×1 at 0.9592 0.8124 0.3430; neighbours 1 Mn at 1.65 Å, 5 K at 2.80–3.44 Å
O ×1 at 0.7817 0.5051 0.4361; neighbours 1 Mn at 1.64 Å, 3 K at 2.63–2.94 Å
O ×1 at 0.4480 0.2558 0.6822; neighbours 1 Mn at 1.66 Å, 4 K at 2.58–3.14 Å
O ×1 at 0.6746 0.8098 0.5569; neighbours 1 Mn at 1.66 Å, 5 K at 2.54–3.40 Å
O ×1 at 0.4306 0.6772 0.8292; neighbours 1 Mn at 1.67 Å, 5 K at 2.61–3.30 Å
O ×1 at 0.2801 0.9965 0.9362; neighbours 1 Mn at 1.74 Å, 1 Mg at 1.97 Å, 3 K at 2.60–2.78 Å
Volume 477.9 Å³ per formula unit, formation energy -5077 kJ/mol